Relaxed crystal structures (computed, ±6 kJ/mol per atom)

KI3O9
Space group P-1 (No. 2), 26 atoms in the conventional cell
Cell: a = 7.990 Å, b = 8.014 Å, c = 8.014 Å, α = 77.05 °, β = 61.12 °, γ = 64.90 °
K ×2; neighbours 9 O at 2.68–3.29 Å
I ×2; neighbours 4 O at 1.78–2.41 Å
I ×2; neighbours 4 O at 1.78–2.39 Å
I ×2; neighbours 3 O at 1.81 Å
O ×2; neighbours 1 I at 1.87 Å, 1 K at 3.05 Å
O ×2; neighbours 1 I at 1.78 Å, 1 K at 2.70 Å
O ×2; neighbours 1 O at 1.47 Å, 1 I at 2.07 Å, 1 K at 3.29 Å
O ×2; neighbours 1 I at 1.79 Å, 1 K at 3.07 Å
O ×2; neighbours 2 I at 1.81–2.41 Å, 1 K at 2.88 Å
O ×2; neighbours 1 I at 1.84 Å, 1 K at 2.70 Å
O ×2; neighbours 2 I at 1.82–2.39 Å, 1 K at 3.24 Å
O ×2; neighbours 1 I at 1.78 Å, 2 K at 2.68–3.06 Å
O ×2; neighbours 1 I at 1.82 Å
Volume 203.4 Å³ per formula unit, formation energy -492 kJ/mol

Li3Mn3P4O16
Space group P2_1 (No. 4), 52 atoms in the conventional cell
Cell: a = 8.141 Å, b = 5.430 Å, c = 14.120 Å, β = 94.20 °
Li ×2; neighbours 4 O at 1.95–2.07 Å
Li ×2; neighbours 3 O at 1.86–1.93 Å
Li ×2; neighbours 3 O at 1.84 Å
Mn ×2; neighbours 6 O at 1.86–2.39 Å
Mn ×2; neighbours 6 O at 1.87–2.47 Å
Mn ×2; neighbours 6 O at 1.88–2.25 Å
P ×2; neighbours 4 O at 1.51–1.59 Å
P ×2; neighbours 4 O at 1.50–1.56 Å
P ×2; neighbours 4 O at 1.50–1.56 Å
P ×2; neighbours 4 O at 1.50–1.59 Å
O ×2; neighbours 1 P at 1.59 Å, 2 Mn at 1.99–2.02 Å
O ×2; neighbours 1 P at 1.51 Å, 1 Mn at 1.86 Å
O ×2; neighbours 1 P at 1.53 Å, 2 Li at 1.93–2.07 Å, 1 Mn at 2.39 Å
O ×2; neighbours 1 P at 1.51 Å, 1 Mn at 1.87 Å
O ×2; neighbours 1 P at 1.56 Å, 1 Mn at 1.89 Å, 1 Li at 2.06 Å
O ×2; neighbours 1 P at 1.55 Å, 1 Mn at 1.88 Å
O ×2; neighbours 1 P at 1.54 Å, 2 Mn at 2.14–2.37 Å
O ×2; neighbours 1 P at 1.50 Å, 2 Li at 1.86 Å
O ×2; neighbours 1 P at 1.56 Å, 1 Mn at 1.89 Å, 1 Li at 1.95 Å
O ×2; neighbours 1 P at 1.55 Å, 1 Mn at 1.87 Å
O ×2; neighbours 1 P at 1.54 Å, 2 Mn at 2.13–2.47 Å
O ×2; neighbours 1 P at 1.50 Å, 2 Li at 1.85 Å
O ×2; neighbours 1 P at 1.59 Å, 2 Mn at 1.97–2.03 Å
O ×2; neighbours 1 P at 1.50 Å, 1 Mn at 1.88 Å
O ×2; neighbours 1 P at 1.51 Å, 1 Li at 1.84 Å, 1 Mn at 2.25 Å
O ×2; neighbours 1 P at 1.53 Å, 1 Mn at 1.91 Å, 1 Li at 1.99 Å
Volume 311.3 Å³ per formula unit, formation energy -6039 kJ/mol

SrSb2O6
Space group C2/c (No. 15), 72 atoms in the conventional cell
Cell: a = 12.352 Å, b = 7.275 Å, c = 12.348 Å, β = 109.20 °
Sr ×8; neighbours 6 O at 2.52–2.84 Å
Sb ×4; neighbours 6 O at 1.94–1.97 Å
Sb ×4; neighbours 6 O at 1.95–1.98 Å
Sb ×4; neighbours 6 O at 1.94–1.97 Å
Sb ×4; neighbours 6 O at 1.94–1.98 Å
O ×8; neighbours 2 Sb at 1.94 Å, 1 Sr at 2.58 Å
O ×8; neighbours 2 Sb at 1.97 Å, 2 Sr at 2.63–2.74 Å
O ×8; neighbours 2 Sb at 1.94–1.96 Å, 1 Sr at 2.52 Å
O ×8; neighbours 2 Sb at 1.96 Å, 1 Sr at 2.77 Å
O ×8; neighbours 2 Sb at 1.96 Å
O ×8; neighbours 2 Sb at 1.94–1.98 Å, 1 Sr at 2.84 Å
Volume 131.0 Å³ per formula unit, formation energy -1775 kJ/mol

LiH2BC4O9
Space group Pbca (No. 61), 136 atoms in the conventional cell
Cell: a = 5.501 Å, b = 15.930 Å, c = 15.835 Å
Li ×8; neighbours 6 O at 2.00–2.19 Å
B ×8; neighbours 4 O at 1.47 Å
H ×8; neighbours 1 O at 0.97 Å
H ×8; neighbours 1 O at 0.97 Å
C ×8; neighbours 2 O at 1.20–1.31 Å, 1 C at 1.54 Å
C ×8; neighbours 2 O at 1.20–1.31 Å, 1 C at 1.54 Å
C ×8; neighbours 2 O at 1.21–1.31 Å, 1 C at 1.54 Å
C ×8; neighbours 2 O at 1.20–1.32 Å, 1 C at 1.54 Å
O ×8; neighbours 1 C at 1.32 Å, 1 B at 1.47 Å
O ×8; neighbours 1 C at 1.20 Å, 2 Li at 2.13–2.19 Å
O ×8; neighbours 1 C at 1.21 Å, 2 Li at 2.07–2.13 Å
O ×8; neighbours 1 C at 1.31 Å, 1 B at 1.47 Å
O ×8; neighbours 1 C at 1.20 Å
O ×8; neighbours 1 C at 1.20 Å
O ×8; neighbours 1 C at 1.31 Å, 1 B at 1.47 Å
O ×8; neighbours 1 C at 1.31 Å, 1 B at 1.47 Å
O ×8; neighbours 2 H at 0.97 Å, 2 Li at 2.00 Å
Volume 173.5 Å³ per formula unit, formation energy -2502 kJ/mol

Sr10Cu5Mo3W2O30
Space group P-1 (No. 2), 50 atoms in the conventional cell
Cell: a = 5.385 Å, b = 5.671 Å, c = 22.835 Å, α = 85.80 °, β = 83.23 °, γ = 61.65 °
Sr ×2; neighbours 12 O at 2.61–3.09 Å
Sr ×2; neighbours 12 O at 2.61–3.08 Å
Sr ×2; neighbours 12 O at 2.61–3.10 Å
Sr ×2; neighbours 12 O at 2.61–3.09 Å
Sr ×2; neighbours 12 O at 2.61–3.08 Å
Cu ×1; neighbours 6 O at 1.96–2.30 Å
Cu ×2; neighbours 6 O at 1.96–2.29 Å
Cu ×2; neighbours 6 O at 1.96–2.30 Å
Mo ×2; neighbours 6 O at 1.90 Å
Mo ×1; neighbours 6 O at 1.90 Å
W ×2; neighbours 6 O at 1.91 Å
O ×2; neighbours 1 W at 1.91 Å, 1 Cu at 2.30 Å, 4 Sr at 2.69 Å
O ×2; neighbours 1 Mo at 1.91 Å, 1 Cu at 2.29 Å, 4 Sr at 2.70 Å
O ×2; neighbours 1 W at 1.91 Å, 1 Cu at 2.29 Å, 4 Sr at 2.70 Å
O ×2; neighbours 1 Mo at 1.91 Å, 1 Cu at 2.30 Å, 4 Sr at 2.69 Å
O ×2; neighbours 1 Mo at 1.91 Å, 1 Cu at 2.29 Å, 4 Sr at 2.69 Å
O ×2; neighbours 1 W at 1.91 Å, 1 Cu at 1.96 Å, 4 Sr at 2.61–3.10 Å
O ×2; neighbours 1 Mo at 1.91 Å, 1 Cu at 1.97 Å, 4 Sr at 2.61–3.08 Å
O ×2; neighbours 1 Mo at 1.90 Å, 1 Cu at 1.96 Å, 4 Sr at 2.61–3.08 Å
O ×2; neighbours 1 Mo at 1.91 Å, 1 Cu at 1.96 Å, 4 Sr at 2.61–3.08 Å
O ×2; neighbours 1 W at 1.91 Å, 1 Cu at 1.96 Å, 4 Sr at 2.62–3.09 Å
O ×2; neighbours 1 W at 1.91 Å, 1 Cu at 1.96 Å, 4 Sr at 2.62–3.09 Å
O ×2; neighbours 1 W at 1.91 Å, 1 Cu at 1.97 Å, 4 Sr at 2.62–3.09 Å
O ×2; neighbours 1 Mo at 1.90 Å, 1 Cu at 1.96 Å, 4 Sr at 2.61–3.08 Å
O ×2; neighbours 1 Mo at 1.91 Å, 1 Cu at 1.96 Å, 4 Sr at 2.61–3.08 Å
O ×2; neighbours 1 Mo at 1.91 Å, 1 Cu at 1.96 Å, 4 Sr at 2.61–3.08 Å
Volume 609.4 Å³ per formula unit, formation energy -11851 kJ/mol

UH10CN4Se2O8
Space group P-1 (No. 2), 52 atoms in the conventional cell
Cell: a = 6.935 Å, b = 9.353 Å, c = 9.490 Å, α = 89.73 °, β = 71.41 °, γ = 77.66 °
U ×2; neighbours 7 O at 1.79–2.52 Å
H ×2; neighbours 1 N at 1.03 Å
H ×2; neighbours 1 N at 1.02 Å
H ×2; neighbours 1 N at 1.02 Å
H ×2; neighbours 1 N at 1.04 Å
H ×2; neighbours 1 N at 1.03 Å
H ×2; neighbours 1 N at 1.01 Å
H ×2; neighbours 1 N at 1.02 Å
H ×2; neighbours 1 N at 1.02 Å
H ×2; neighbours 1 N at 1.01 Å
H ×2; neighbours 1 N at 1.02 Å
C ×2; neighbours 3 N at 1.32 Å
Se ×2; neighbours 3 O at 1.65–1.73 Å
Se ×2; neighbours 3 O at 1.66–1.72 Å
N ×2; neighbours 2 H at 1.01 Å, 1 C at 1.32 Å
N ×2; neighbours 2 H at 1.02 Å, 1 C at 1.33 Å
N ×2; neighbours 4 H at 1.02–1.04 Å
N ×2; neighbours 2 H at 1.01 Å, 1 C at 1.34 Å
O ×2; neighbours 1 Se at 1.71 Å, 1 U at 2.44 Å
O ×2; neighbours 1 Se at 1.72 Å, 1 U at 2.32 Å
O ×2; neighbours 1 U at 1.79 Å
O ×2; neighbours 1 U at 1.80 Å
O ×2; neighbours 1 Se at 1.71 Å, 1 U at 2.26 Å
O ×2; neighbours 1 Se at 1.65 Å
O ×2; neighbours 1 Se at 1.66 Å
O ×2; neighbours 1 Se at 1.73 Å, 2 U at 2.37–2.52 Å
Volume 284.3 Å³ per formula unit, formation energy -2540 kJ/mol

Ag3Ga
Space group P-6m2 (No. 187), 4 atoms in the conventional cell
Cell: a = 2.901 Å, c = 9.096 Å
Ga ×1; neighbours 6 Ag at 2.77 Å, 6 Ga at 2.90 Å
Ag ×1; neighbours 12 Ag at 2.87–2.90 Å
Ag ×2; neighbours 3 Ga at 2.77 Å, 9 Ag at 2.87–2.90 Å
Volume 66.3 Å³ per formula unit, formation energy -9 kJ/mol

HeSiO2
Space group R-3c (No. 167), 48 atoms in the conventional cell
Cell: a = 5.118 Å, c = 25.633 Å
He ×12
Si ×12; neighbours 4 O at 1.60 Å
O ×6; neighbours 2 Si at 1.61 Å
O ×18; neighbours 2 Si at 1.60 Å
Volume 48.5 Å³ per formula unit, formation energy -914 kJ/mol